Median bond lengths in relaxed crystals (calculated, from a machine-learned potential)

| bond | neighbours | average length, median (Å) | average length, middle 80% (Å) | crystals | example |
| --- | --- | --- | --- | --- | --- |
| Th–N | 6 | 2.52 | 2.46–2.56 | 13 | PrThN2 |

bond	neighbours	average length, median (Å)	average length, middle 80% (Å)	crystals	example
Tm(III)–F	8	2.25	2.24–2.29	6	BaTm2F8